Crystal structures (calculated, machine-learned potential, ±0.05 eV per atom)

Li5Co2MnO8
Space group C2/m (No. 12), 32 atoms in the conventional cell
Cell: a = 18.794 Å, b = 2.795 Å, c = 4.889 Å, β = 94.06 °
Li ×4 at 0.3785 0.0000 0.6177
Li ×4 at 0.3840 0.5000 0.1052
Li ×2 at 0.5000 0.0000 0.0000
Mn ×2 at 0.5000 0.5000 0.5000
Co ×4 at 0.2499 0.0000 0.2495
O ×4 at 0.0565 0.5000 0.6753
O ×4 at 0.3025 0.5000 0.4308
O ×4 at 0.0597 0.0000 0.2167
O ×4 at 0.3035 0.0000 0.9331
Volume 128.1 Å³ per formula unit, formation energy -29.82 eV per formula unit

BaPd4B
Space group Pnma (No. 62), 24 atoms in the conventional cell
Cell: a = 6.084 Å, b = 5.595 Å, c = 11.942 Å
Ba ×4 at 0.6874 0.7500 0.8356
B ×4 at 0.5972 0.7500 0.4485
Pd ×4 at 0.6091 0.7500 0.2664
Pd ×4 at 0.9373 0.7500 0.4417
Pd ×8 at 0.8333 0.5055 0.0830
Volume 101.6 Å³ per formula unit, formation energy -2.98 eV per formula unit